# Crystal structures (calculated, ±0.03 eV/atom)

Ca2NiTbO6
Space group Fm-3m (No. 225), 40 atoms in the conventional cell
Cell: a = 7.813 Å
Ca ×8 at 0.2500 0.7500 0.2500; neighbours 12 O at 2.76 Å
Tb ×4 at 0.0000 0.0000 0.0000; neighbours 6 O at 2.07 Å
Ni ×4 at 0.0000 0.0000 0.5000; neighbours 6 O at 1.84 Å
O ×24 at 0.7349 0.0000 0.0000; neighbours 1 Ni at 1.84 Å, 1 Tb at 2.07 Å, 4 Ca at 2.76 Å
Volume 119.2 Å³ per formula unit, formation energy -2.480 eV/atom

Ca4Ni5Te3O18
Space group C2/c (No. 15), 120 atoms in the conventional cell
Cell: a = 15.605 Å, b = 8.614 Å, c = 10.712 Å, β = 90.68 °
Ca ×8 at 0.3149 0.4110 0.4775; neighbours 7 O at 2.20–2.74 Å
Ca ×8 at 0.4874 0.1656 0.5876; neighbours 7 O at 2.20–2.53 Å
Ni ×8 at 0.3269 0.3168 0.7851; neighbours 5 O at 1.94–2.15 Å
Ni ×8 at 0.1635 0.6804 0.4486; neighbours 6 O at 2.01–2.32 Å
Ni ×4 at 0.0000 0.1908 0.7500; neighbours 4 O at 1.93–1.98 Å
Te ×8 at 0.3372 0.9727 0.8088; neighbours 6 O at 1.90–2.02 Å
Te ×4 at 0.0000 0.0000 0.5000; neighbours 6 O at 1.89–2.01 Å
O ×8 at 0.2635 0.8126 0.8675; neighbours 1 Te at 1.91 Å, 1 Ni at 2.15 Å, 2 Ca at 2.24–2.39 Å
O ×8 at 0.4032 0.3582 0.9486; neighbours 1 Te at 2.01 Å, 2 Ni at 2.14–2.16 Å, 2 Ca at 2.42–2.44 Å
O ×8 at 0.4064 0.1618 0.2093; neighbours 1 Te at 1.92 Å, 2 Ni at 1.98–2.01 Å
O ×8 at 0.0678 0.0647 0.3637; neighbours 1 Te at 1.90 Å, 2 Ca at 2.49–2.53 Å
O ×8 at 0.4022 0.0115 0.4611; neighbours 1 Te at 1.92 Å, 1 Ni at 2.18 Å, 2 Ca at 2.31–2.36 Å
O ×8 at 0.4495 0.6679 0.9123; neighbours 1 Te at 1.89 Å, 1 Ni at 1.93 Å, 2 Ca at 2.32–2.43 Å
O ×8 at 0.2373 0.5335 0.3364; neighbours 1 Te at 1.93 Å, 2 Ni at 1.99–2.10 Å, 1 Ca at 2.20 Å
O ×8 at 0.4013 0.1429 0.7480; neighbours 1 Te at 1.90 Å, 1 Ni at 1.94 Å, 2 Ca at 2.20–2.47 Å
O ×8 at 0.2663 0.1391 0.8903; neighbours 1 Te at 2.02 Å, 3 Ni at 2.06–2.32 Å, 1 Ca at 2.74 Å
Volume 360.0 Å³ per formula unit, formation energy -1.837 eV/atom

Ca3NiTiO6
Space group R-3c (No. 167), 66 atoms in the conventional cell
Cell: a = 9.225 Å, c = 10.554 Å
Ca ×18 at 0.0257 0.6923 0.5833; neighbours 8 O at 2.32–2.71 Å
Ti ×6 at 0.0000 0.0000 0.5000; neighbours 6 O at 1.95 Å, 2 Ni at 2.64 Å
Ni ×6 at 0.0000 0.0000 0.7500; neighbours 6 O at 2.15 Å, 2 Ti at 2.64 Å
O ×36 at 0.8179 0.9700 0.3897; neighbours 1 Ti at 1.95 Å, 1 Ni at 2.15 Å, 4 Ca at 2.32–2.71 Å
Volume 129.6 Å³ per formula unit, formation energy -2.935 eV/atom